## Crystal structure (calculated, ±1.2 kcal/mol per atom)

Mg6CeZr
Space group P2/m (No. 10), 8 atoms in the conventional cell
Cell: a = 6.126 Å, b = 4.893 Å, c = 6.513 Å, β = 104.30 °
Ce ×1 at 0.0000 0.0000 0.5000; neighbours 2 Zr at 3.06 Å, 12 Mg at 3.27–3.87 Å, 2 Ce at 4.89 Å
Mg ×2 at 0.7402 0.0000 0.9839; neighbours 8 Mg at 2.98–3.49 Å, 1 Zr at 3.13 Å, 2 Ce at 3.34–3.87 Å
Mg ×2 at 0.6518 0.5000 0.2460; neighbours 8 Mg at 2.99–3.49 Å, 2 Zr at 3.22 Å, 2 Ce at 3.40 Å
Mg ×2 at 0.1621 0.5000 0.2394; neighbours 6 Mg at 2.98–3.26 Å, 2 Ce at 3.27 Å, 2 Zr at 3.38 Å
Zr ×1 at 0.5000 0.0000 0.5000; neighbours 2 Ce at 3.06 Å, 10 Mg at 3.13–3.38 Å
Volume 189.1 Å³ per formula unit, formation energy 6 kcal/mol